# Relaxed crystal structure (calculated, ±0.05 eV per atom)

### Ba4Sn9Bi3
Space group P6_3/mmc (No. 194), 32 atoms in the conventional cell
Cell: a = 7.248 Å, c = 22.018 Å
Ba ×4 at 0.6667 0.3333 0.6339; neighbours 9 Sn at 3.53–3.64 Å, 3 Bi at 3.62 Å, 7 Ba at 4.90–5.12 Å
Ba ×2 at 0.0000 0.0000 0.5000; neighbours 6 Bi at 3.62 Å, 6 Sn at 3.69 Å, 6 Ba at 5.12 Å
Ba ×2 at 0.0000 0.0000 0.7500; neighbours 12 Sn at 3.64–3.66 Å, 6 Ba at 4.90 Å
Sn ×12 at 0.3886 0.1943 0.1260; neighbours 4 Sn at 3.02–3.24 Å, 2 Bi at 3.39 Å, 4 Ba at 3.64–3.69 Å
Sn ×6 at 0.0554 0.5277 0.7500; neighbours 6 Sn at 3.02–3.24 Å, 4 Ba at 3.53–3.64 Å
Bi ×6 at 0.0000 0.5000 0.5000; neighbours 4 Sn at 3.39 Å, 4 Ba at 3.62 Å, 4 Bi at 3.62 Å
Volume 500.9 Å³ per formula unit, formation energy -9.03 eV per formula unit


# Relaxed crystal structures (±0.05 eV/atom)

Dy2OsCu
Space group Fm-3m (No. 225), 16 atoms in the conventional cell
Cell: a = 6.800 Å
Dy ×8 at 0.7500 0.2500 0.2500; neighbours 4 Os at 2.94 Å, 4 Cu at 2.94 Å, 6 Dy at 3.40 Å
Cu ×4 at 0.5000 0.5000 0.5000; neighbours 8 Dy at 2.94 Å, 6 Os at 3.40 Å
Os ×4 at 0.0000 0.0000 0.0000; neighbours 8 Dy at 2.94 Å, 6 Cu at 3.40 Å
Volume 78.6 Å³ per formula unit, formation energy -0.243 eV/atom

---

NiH8N2O10
Space group P-1 (No. 2), 42 atoms in the conventional cell
Cell: a = 6.004 Å, b = 7.675 Å, c = 9.773 Å, α = 111.74 °, β = 98.34 °, γ = 103.09 °
Ni ×1 at 0.0000 0.0000 0.0000; neighbours 6 O at 2.05 Å
Ni ×1 at 0.5000 0.0000 0.5000; neighbours 6 O at 2.02–2.08 Å
H ×2 at 0.5434 0.0842 0.7872; neighbours 1 O at 0.97 Å
H ×2 at 0.2894 0.3089 0.9997; neighbours 1 O at 0.97 Å
H ×2 at 0.8853 0.8643 0.6921; neighbours 1 O at 0.99 Å
H ×2 at 0.0347 0.7578 0.7603; neighbours 1 O at 0.98 Å
H ×2 at 0.2701 0.9907 0.7202; neighbours 1 O at 0.97 Å
H ×2 at 0.8018 0.3113 0.7076; neighbours 1 O at 0.97 Å
H ×2 at 0.0816 0.7312 0.4243; neighbours 1 O at 0.97 Å
H ×2 at 0.3824 0.3098 0.1537; neighbours 1 O at 0.97 Å
N ×2 at 0.1896 0.6648 0.9758; neighbours 3 O at 1.23–1.29 Å
N ×2 at 0.3532 0.3710 0.5639; neighbours 3 O at 1.23–1.29 Å
O ×2 at 0.3075 0.2205 0.0473; neighbours 2 H at 0.97 Å, 1 Ni at 2.06 Å
O ×2 at 0.0174 0.8868 0.7756; neighbours 2 H at 0.98 Å, 1 Ni at 2.07 Å
O ×2 at 0.2028 0.8437 0.0588; neighbours 1 N at 1.29 Å, 1 Ni at 2.05 Å
O ×2 at 0.2654 0.5718 0.0405; neighbours 1 N at 1.23 Å
O ×2 at 0.1055 0.5935 0.8371; neighbours 1 N at 1.23 Å
O ×2 at 0.1791 0.7966 0.3759; neighbours 2 H at 0.97 Å, 1 Ni at 2.04 Å
O ×2 at 0.4144 0.0543 0.7012; neighbours 2 H at 0.97 Å, 1 Ni at 2.02 Å
O ×2 at 0.3327 0.1962 0.4677; neighbours 1 N at 1.29 Å, 1 Ni at 2.08 Å
O ×2 at 0.1873 0.4371 0.5469; neighbours 1 N at 1.23 Å
O ×2 at 0.5365 0.4658 0.6666; neighbours 1 N at 1.23 Å
Volume 197.1 Å³ per formula unit, formation energy -0.855 eV/atom